Relaxed crystal structure (computed, machine-learned potential, ±3 kJ/mol per atom)

### Ca2BClO3
Space group P2_1/c (No. 14), 28 atoms in the conventional cell
Cell: a = 3.929 Å, b = 8.657 Å, c = 12.349 Å, β = 100.28 °
Ca ×4 at 0.3289 0.1212 0.8833
Ca ×4 at 0.2941 0.6169 0.8610
B ×4 at 0.2908 0.1339 0.1557
Cl ×4 at 0.8022 0.3744 0.9124
O ×4 at 0.1987 0.9898 0.1878
O ×4 at 0.2247 0.2704 0.2052
O ×4 at 0.4842 0.1412 0.0724
Volume 103.3 Å³ per formula unit, formation energy -2141 kJ/mol